Crystal structures of K5NaFe2C12O24 (calculated, ±7 kcal/mol)

a) P4_332, 604.7 Å³ per formula unit, relative energy 0.0 kcal/mol; a = 13.424 Å
   K: 6 to 10 O at 2.67–3.45 Å
   Na: 6 O at 2.37 Å
   Fe: 6 O at 2.00–2.02 Å
   C: 2 O at 1.22–1.29 Å, 1 C at 1.55 Å
   O: 1 C at 1.22–1.29 Å, 0 to 1 Fe at 2.00–2.02 Å, 1 to 2 K at 2.67–3.45 Å, 0 to 1 Na at 2.37 Å

b) P4_132, 604.8 Å³ per formula unit, relative energy 0.0 kcal/mol; a = 13.424 Å
   K: 6 to 10 O at 2.67–3.45 Å
   Na: 6 O at 2.37 Å
   Fe: 6 O at 2.00–2.02 Å
   C: 2 O at 1.22–1.29 Å, 1 C at 1.55 Å
   O: 1 C at 1.22–1.29 Å, 0 to 1 Fe at 2.00–2.02 Å, 1 to 2 K at 2.67–3.45 Å, 0 to 1 Na at 2.37 Å

Relaxed crystal structure (±0.7 kcal/mol per atom)

KSiCPO7
Space group P-1 (No. 2), 22 atoms in the conventional cell
Cell: a = 4.771 Å, b = 5.845 Å, c = 9.206 Å, α = 87.00 °, β = 80.78 °, γ = 86.35 °
K ×2 at 0.3918 0.2346 0.6613; neighbours 11 O at 2.67–3.52 Å
Si ×2 at 0.7708 0.7545 0.8460; neighbours 6 O at 1.72–1.80 Å
P ×2 at 0.7941 0.2429 0.9430; neighbours 4 O at 1.52 Å
C ×2 at 0.9662 0.7368 0.6089; neighbours 3 O at 1.22–1.33 Å
O ×2 at 0.9244 0.2624 0.5201; neighbours 1 C at 1.22 Å, 2 K at 2.67–2.75 Å
O ×2 at 0.6929 0.7790 0.6602; neighbours 1 C at 1.33 Å, 1 Si at 1.80 Å, 2 K at 2.94–3.06 Å
O ×2 at 0.0965 0.6956 0.7247; neighbours 1 C at 1.32 Å, 1 Si at 1.79 Å, 2 K at 3.00–3.52 Å
O ×2 at 0.7010 0.4595 0.8608; neighbours 1 P at 1.52 Å, 1 Si at 1.77 Å, 1 K at 2.94 Å
O ×2 at 0.8300 0.0547 0.8314; neighbours 1 P at 1.53 Å, 1 Si at 1.79 Å, 2 K at 2.92–3.10 Å
O ×2 at 0.4246 0.8196 0.9244; neighbours 1 P at 1.52 Å, 1 Si at 1.72 Å, 1 K at 3.35 Å
O ×2 at 0.0828 0.2700 0.9913; neighbours 1 P at 1.53 Å, 1 Si at 1.75 Å, 1 K at 3.17 Å
Volume 126.3 Å³ per formula unit, formation energy -610 kcal/mol

Crystal structures of K2CuFeC6N6 (±7 meV/atom)

a) P-1, 249.8 Å³ per formula unit, relative energy 0 meV/atom; a = 6.905 Å, b = 7.003 Å, c = 7.047 Å, α = 60.3 °, β = 62.0 °, γ = 89.6 °
   K: 6 N at 2.82–3.45 Å
   Fe: 6 C at 1.88–1.90 Å
   Cu: 6 N at 1.98–2.41 Å
   C: 1 N at 1.17 Å, 1 Fe at 1.88–1.90 Å
   N: 1 C at 1.17 Å, 1 Cu at 1.98–2.41 Å, 2 K at 2.82–3.45 Å

b) P-1, 250.9 Å³ per formula unit, relative energy 1 meV/atom; a = 6.850 Å, b = 7.031 Å, c = 7.040 Å, α = 61.1 °, β = 88.9 °, γ = 61.5 °
   K: 6 N at 2.97–3.34 Å
   Fe: 6 C at 1.88–1.90 Å
   Cu: 6 N at 1.96–2.38 Å
   C: 1 N at 1.17 Å, 1 Fe at 1.88–1.90 Å
   N: 1 C at 1.17 Å, 1 Cu at 1.96–2.38 Å, 2 K at 2.97–3.34 Å

Isostructural K2TCPO7, T = Tb, Dy, Ho, Er, Tm and Lu, P2_1/m (No. 11) (±0.03 eV/atom)

| compound | a (Å) | b (Å) | c (Å) | β (°) | T–O distance (Å) | formation energy (eV/atom) |
| --- | --- | --- | --- | --- | --- | --- |
| K2TbCPO7 | 5.565 | 7.096 | 9.971 | 91.2 | 2.28 | -2.639 |
| K2DyCPO7 | 5.574 | 7.070 | 9.964 | 90.9 | 2.26 | -2.649 |
| K2HoCPO7 | 5.583 | 7.046 | 9.949 | 90.5 | 2.24 | -2.655 |
| K2ErCPO7 | 5.594 | 7.024 | 9.932 | 90.6 | 2.23 | -2.660 |
| K2TmCPO7 | 5.594 | 7.002 | 9.928 | 90.4 | 2.21 | -2.660 |
| K2LuCPO7 | 5.606 | 6.963 | 9.897 | 90.1 | 2.18 | -2.653 |

Crystal structures of KCN (±7 meV/atom)

1) Imm2, 66.0 Å³ per formula unit, relative energy 0 meV/atom
   K: 4 N at 2.83–3.11 Å
   C: 1 N at 1.17 Å
   N: 1 C at 1.17 Å, 4 K at 2.83–3.11 Å

2) P1, 54.0 Å³ per formula unit, relative energy 724 meV/atom
   K: 3 to 6 N at 2.68–3.36 Å
   C: 1 N at 1.35–1.42 Å, 1 to 2 C at 1.37–1.54 Å
   N: 1 C at 1.35–1.42 Å, 1 N at 1.47 Å, 4 to 5 K at 2.68–3.36 Å

3) Cm, 66.1 Å³ per formula unit, relative energy 0 meV/atom
   K: 4 N at 2.83–3.11 Å
   C: 1 N at 1.17 Å
   N: 1 C at 1.17 Å, 4 K at 2.83–3.11 Å

Crystal structures of K2Mn7H18C18O40 (±50 kJ/mol)

a) P-1, 943.1 Å³ per formula unit, energy above the lowest 0.0 kJ/mol
   K: 10 O at 2.73–3.53 Å
   Mn: 6 O at 1.66–2.17 Å
   H: 1 C at 1.09 Å
   C: 1 H at 1.09 Å, 2 O at 1.23–1.29 Å
   O: 0 to 1 C at 1.23–1.29 Å, 0 to 3 Mn at 1.66–2.17 Å, 0 to 2 K at 2.73–3.53 Å
b) P1, 969.0 Å³ per formula unit, energy above the lowest 39.7 kJ/mol
   K: 9 O at 2.65–3.18 Å
   Mn: 5 to 6 O at 1.58–2.26 Å
   H: 1 C at 1.09 Å
   C: 1 H at 1.09 Å, 2 O at 1.22–1.31 Å
   O: 0 to 1 C at 1.22–1.31 Å, 0 to 3 Mn at 1.58–2.26 Å, 0 to 2 K at 2.65–3.18 Å

Relaxed crystal structure (±5 kJ/mol per atom)

### K3CuC4N4
Space group R3c (No. 161), 72 atoms in the conventional cell
Cell: a = 9.602 Å, c = 16.982 Å
K ×18 at 0.4236 0.0447 0.0569; neighbours 6 N at 2.77–3.54 Å
Cu ×6 at 0.3333 0.6667 0.1664; neighbours 4 C at 1.97–1.99 Å
C ×18 at 0.3194 0.8531 0.2046; neighbours 1 N at 1.17 Å, 1 Cu at 1.97 Å
C ×6 at 0.3333 0.6667 0.5489; neighbours 1 N at 1.17 Å, 1 Cu at 1.99 Å
N ×18 at 0.7064 0.0329 0.0559; neighbours 1 C at 1.17 Å, 4 K at 2.77–3.00 Å
N ×6 at 0.3333 0.6667 0.4798; neighbours 1 C at 1.17 Å, 6 K at 3.00–3.54 Å
Volume 226.0 Å³ per formula unit, formation energy -373 kJ/mol

Relaxed crystal structures

KCN
Space group Imm2 (No. 44), 6 atoms in the conventional cell
Cell: a = 4.146 Å, b = 6.050 Å, c = 5.263 Å
K ×2 at 0.0000 0.0000 0.0159; neighbours 4 N at 2.83–3.11 Å
C ×2 at 0.5000 0.0000 0.6036; neighbours 1 N at 1.17 Å
N ×2 at 0.5000 0.0000 0.3806; neighbours 1 C at 1.17 Å, 4 K at 2.83–3.11 Å
Volume 66.0 Å³ per formula unit, formation energy −116 kJ/mol

KC2N3
Space group Pbcm (No. 57), 24 atoms in the conventional cell
Cell: a = 8.355 Å, b = 6.364 Å, c = 7.013 Å
K ×4 at 0.3199 0.2500 0.5000; neighbours 8 N at 2.79–2.99 Å
C ×4 at 0.0658 0.6345 0.2500; neighbours 2 N at 1.17–1.31 Å
C ×4 at 0.6806 0.2633 0.2500; neighbours 2 N at 1.17–1.30 Å
N ×4 at 0.4201 0.8919 0.2500; neighbours 1 C at 1.17 Å, 4 K at 2.93–2.99 Å
N ×4 at 0.0737 0.3591 0.7500; neighbours 1 C at 1.17 Å, 2 K at 2.79 Å
N ×4 at 0.2214 0.8960 0.7500; neighbours 2 C at 1.30 Å, 2 K at 2.97 Å
Volume 93.2 Å³ per formula unit, formation energy −34 kJ/mol

K5NbC8N8
Space group I-4 (No. 82), 44 atoms in the conventional cell
Cell: a = 9.133 Å, c = 9.052 Å
K ×8 at 0.3699 0.2679 0.8564; neighbours 7 N at 2.81–3.50 Å
K ×2 at 0.5000 0.5000 0.5000; neighbours 8 N at 2.79–3.43 Å
Nb ×2 at 0.0000 0.5000 0.7500; neighbours 8 C at 2.23–2.26 Å
C ×8 at 0.1370 0.5349 0.5448; neighbours 1 N at 1.17 Å, 1 Nb at 2.26 Å
C ×8 at 0.0658 0.2722 0.6906; neighbours 1 N at 1.17 Å, 1 Nb at 2.23 Å
N ×8 at 0.8493 0.1021 0.3314; neighbours 1 C at 1.17 Å, 5 K at 2.84–3.43 Å
N ×8 at 0.2051 0.5482 0.4361; neighbours 1 C at 1.17 Å, 4 K at 2.79–3.50 Å
Volume 377.5 Å³ per formula unit, formation energy −679 kJ/mol